# Coordination of C by O alone, 3969 crystal sites (computed, from a machine-learned potential)

| neighbours | share |
| --- | --- |
| 3 | 89% |
| 2 | 8% |
| 1 | 3% |

# Coordination of C by S alone, 39 crystal sites

neighbours,share
1,13%
2,15%
3,69%
4,3%

# Coordination of Ca by Cl alone, 36 crystal sites

6: share 64%. 9: share 11%. 8: share 11%. 7: share 8%. 10: share 6%.

# Coordination of Ca by F alone, 307 crystal sites

- 8: share 44%
- 7: share 20%
- 6: share 18%
- 10: share 6%
- 9: share 6%
- 2: share 3%
- other: share 4%